# ScL2Zn, L = Ni, Pd and Pt, space group Fm-3m (No. 225) (computed, from a machine-learned potential, ±0.05 eV/atom)

| compound | a (Å) | volume per formula unit (Å³) | L–Sc distance (Å) | formation energy from the elements (eV/atom) |
| --- | --- | --- | --- | --- |
| ScNi2Zn | 6.019 | 54.5 | 2.61 | -0.438 |
| ScPd2Zn | 6.292 | 62.3 | 2.72 | -0.832 |
| ScPt2Zn | 6.299 | 62.5 | 2.73 | -0.927 |


# U3GSb5, G = Ti, Zr and Hf, space group P6_3/mcm (No. 193) (±0.07 eV per atom)

U3TiSb5: a 9.143 Å; c 6.080 Å; volume per formula unit 220.1 Å³; formation energy -6.41 eV per formula unit. U3ZrSb5: a 9.230 Å; c 6.156 Å; volume per formula unit 227.1 Å³; formation energy -6.87 eV per formula unit. U3HfSb5: a 9.215 Å; c 6.144 Å; volume per formula unit 225.9 Å³; formation energy -6.61 eV per formula unit.


# Sm2R3Al9, R = Co, Rh and Ir, space group Cmcm (No. 63) (±0.05 eV per atom)

compound: Sm2Co3Al9, Sm2Rh3Al9, Sm2Ir3Al9
a (Å): 12.752, 12.962, 12.982
b (Å): 7.478, 7.585, 7.581
c (Å): 9.366, 9.494, 9.472
R–Al distance (Å): 2.50, 2.55, 2.56
formation energy from the elements (eV per formula unit): -7.82, -11.99, -12.45